## Lowest-energy products of mixtures of solids, 0 K (computed)

MnO2 + ThO2: no products of lower energy found

AcN + Al = Ac + AlN
Formation energies (eV): AcN -2.33; Al 0.00; Ac 0.00; AlN -3.26.
ΔE = 1×(0.00) + 1×(-3.26) − 1×(-2.33) − 1×(0.00) = -0.93 ± 0.3 eV

PbSe + PuSe2: no products of lower energy found

3 SnF2 + 2 Ga = 3 Sn + 2 GaF3
Formation energies (eV): SnF2 -7.07; Ga 0.00; Sn 0.00; GaF3 -11.76.
ΔE = 3×(0.00) + 2×(-11.76) − 3×(-7.07) − 2×(0.00) = -2.31 ± 0.2 eV

CoBr2 + BaBr2: no products of lower energy found

CaS + Mo: no products of lower energy found

MgI2 + BI3: no products of lower energy found

IrBr3 + FeBr2: no products of lower energy found

CeI3 + Ag: no products of lower energy found

CsBr + LuBr3: no products of lower energy found

* * *

## X2Mn2O7, X = Sm, Eu, Tb, Dy, Ho, Er, Tm and Lu, space group Fd-3m (No. 227) (±0.7 kcal/mol per atom)

| compound | a (Å) | volume per formula unit (Å³) | energy of formation (kcal/mol) |
| --- | --- | --- | --- |
| Sm2Mn2O7 | 10.011 | 125.4 | -715 |
| Eu2Mn2O7 | 9.985 | 124.4 | -675 |
| Tb2Mn2O7 | 9.925 | 122.2 | -729 |
| Dy2Mn2O7 | 9.894 | 121.1 | -732 |
| Ho2Mn2O7 | 9.869 | 120.1 | -734 |
| Er2Mn2O7 | 9.845 | 119.3 | -737 |
| Tm2Mn2O7 | 9.820 | 118.4 | -737 |
| Lu2Mn2O7 | 9.781 | 117.0 | -736 |

* * *

## Crystal structures (±0.03 eV/atom)

Y2Mn3Si3O12
Space group Ia-3d (No. 230), 160 atoms in the conventional cell
Cell: a = 12.243 Å
Y ×16 at 0.2500 0.2500 0.7500
Mn ×24 at 0.0000 0.2500 0.6250
Si ×24 at 0.0000 0.2500 0.8750
O ×96 at 0.0842 0.1914 0.2888
Volume 229.4 Å³ per formula unit, formation energy -3.022 eV/atom
Same arrangement of atoms: Co3Al2Si3O12, Ca3Tm2Ge3O12, Li3Ti2P3O12, Na3Sc2V3O12

Zn3Mn2Si3O12
Space group I4_1/acd (No. 142), 160 atoms in the conventional cell, origin choice 2
Cell: a = 11.731 Å, c = 11.403 Å
Mn ×16 at 0.0000 0.0000 0.0000
Zn ×16 at 0.3779 0.0000 0.7500
Zn ×8 at 0.5000 0.2500 0.8750
Si ×8 at 0.0000 0.2500 0.8750
Si ×16 at 0.8717 0.5000 0.7500
O ×32 at 0.0854 0.1876 0.2809
O ×32 at 0.2978 0.7120 0.5974
O ×32 at 0.2167 0.9056 0.6969
Volume 196.2 Å³ per formula unit, formation energy -2.395 eV/atom

SmMn2O5
Space group Pbam (No. 55), 32 atoms in the conventional cell
Cell: a = 7.375 Å, b = 8.556 Å, c = 5.678 Å
Sm ×4 at 0.8592 0.6726 0.0000
Mn ×4 at 0.5895 0.8511 0.5000
Mn ×4 at 0.0000 0.0000 0.2565
O ×8 at 0.3999 0.2936 0.2460
O ×4 at 0.8476 0.9356 0.5000
O ×4 at 0.5000 0.0000 0.2738
O ×4 at 0.6605 0.4469 0.0000
Volume 89.6 Å³ per formula unit, formation energy -2.646 eV/atom

SmMnO3
Space group Pnma (No. 62), 20 atoms in the conventional cell
Cell: a = 5.863 Å, b = 7.437 Å, c = 5.335 Å
Sm ×4 at 0.9209 0.2500 0.5163
Mn ×4 at 0.0000 0.0000 0.0000
O ×8 at 0.3242 0.9507 0.2053
O ×4 at 0.4693 0.7500 0.6008
Volume 58.2 Å³ per formula unit, formation energy -2.996 eV/atom

SrSmMnSnO6
Space group P1 (No. 1), 10 atoms in the conventional cell
Cell: a = 5.484 Å, b = 5.519 Å, c = 5.576 Å, α = 118.15 °, β = 119.11 °, γ = 90.16 °
Sr ×1 at 0.2496 0.7638 0.5075
Sm ×1 at 0.7298 0.2240 0.4927
Mn ×1 at 0.0004 0.0060 0.0055
Sn ×1 at 0.4990 0.4994 0.9999
O ×1 at 0.8035 0.8288 0.1171
O ×1 at 0.1713 0.2009 0.8849
O ×1 at 0.7133 0.1972 0.9024
O ×1 at 0.3010 0.8167 0.0943
O ×1 at 0.7374 0.6287 0.4761
O ×1 at 0.2946 0.3345 0.5196
Volume 124.0 Å³ per formula unit, formation energy -2.747 eV/atom

Sr2SmMnO6
Space group Fm-3m (No. 225), 40 atoms in the conventional cell
Cell: a = 8.075 Å
Sr ×8 at 0.2500 0.2500 0.7500
Sm ×4 at 0.5000 0.5000 0.0000
Mn ×4 at 0.5000 0.5000 0.5000
O ×24 at 0.2332 0.5000 0.0000
Volume 131.6 Å³ per formula unit, formation energy -2.755 eV/atom
Same arrangement of atoms: Rb2AgPrBr6, K2TlCuCl6, Sr2YCrO6, Sr2HfSnO6

* * *

## Lowest-energy products of mixtures of solids, 0 K

2 MnO + HgO ⟶ Hg + Mn2O3   -1.13 ± 0.12 eV
InF3 + PdF2: no products of lower energy found
NiI2 + FeI2: no products of lower energy found
PdO + Au2O3: no products of lower energy found

* * *

2 MnO2 + 2 Tl2O → Mn2O3 + Tl4O3   -15 ± 5 kcal/mol
CaI2 + Cd: no products of lower energy found

* * *

MnO2 + UO3: no products of lower energy found

FeBr3 + AcBr3: no products of lower energy found

CCl3 + IrCl3: no products of lower energy found